Isostructural QH3, Q = Nd, Sm, Gd, Tb, Dy, Ho, Er, Tm and Lu, P-3c1 (No. 165) (computed, machine-learned potential, ±5 kJ/mol per atom)

compound: NdH3, SmH3, GdH3, TbH3, DyH3, HoH3, ErH3, TmH3, LuH3
a (Å): 6.579, 6.472, 6.397, 6.325, 6.269, 6.227, 6.188, 6.149, 6.098
c (Å): 6.801, 6.700, 6.619, 6.555, 6.517, 6.480, 6.448, 6.408, 6.367
formation energy from the elements (kJ/mol): -243, -239, -247, -256, -257, -263, -267, -260, -255

Isostructural QH9C5N2O8, Q = Eu, Dy, Er and Tm, C2 (No. 5) (±1.2 kcal/mol per atom)

compound    a (Å)   b (Å)  c (Å)  β (°)  Q–O distance (Å)  energy of formation (kcal/mol)
EuH9C5N2O8  11.436  7.061  6.556  108.9  2.35              -604
DyH9C5N2O8  11.292  7.022  6.501  108.9  2.31              -629
ErH9C5N2O8  11.215  7.000  6.470  108.8  2.28              -631
TmH9C5N2O8  11.177  6.985  6.457  108.8  2.27              -630